# Crystal structure (calculated, ±1.2 kcal/mol per atom)

### LaTl
Space group Pm-3m (No. 221), 2 atoms in the conventional cell
Cell: a = 3.923 Å
La ×1 at 0.5000 0.5000 0.5000; neighbours 8 Tl at 3.40 Å, 6 La at 3.92 Å
Tl ×1 at 0.0000 0.0000 0.0000; neighbours 8 La at 3.40 Å
Volume 60.4 Å³ per formula unit, formation energy -27 kcal/mol

---

# Crystal structures (±1.5 kcal/mol per atom)

### La5Tl3
Space group I4/mcm (No. 140), 32 atoms in the conventional cell
Cell: a = 12.761 Å, c = 6.278 Å
La ×16; neighbours 6 Tl at 3.31–3.62 Å, 9 La at 3.50–4.26 Å
La ×4; neighbours 10 La at 3.14–4.06 Å, 4 Tl at 3.30 Å
Tl ×8; neighbours 10 La at 3.30–3.62 Å
Tl ×4; neighbours 2 Tl at 3.14 Å, 8 La at 3.40 Å
Volume 255.6 Å³ per formula unit, formation energy -92 kcal/mol

### LaZnTl
Space group P6_3mc (No. 186), 6 atoms in the conventional cell
Cell: a = 4.751 Å, c = 7.777 Å
La ×2; neighbours 6 Zn at 3.19–3.56 Å, 6 Tl at 3.25–3.49 Å, 8 La at 3.89–4.75 Å
Tl ×2; neighbours 3 Zn at 2.79 Å, 6 La at 3.25–3.49 Å
Zn ×2; neighbours 3 Tl at 2.79 Å, 6 La at 3.19–3.56 Å
Volume 76.0 Å³ per formula unit, formation energy -38 kcal/mol

### LaU3
Space group Cmcm (No. 63), 16 atoms in the conventional cell
Cell: a = 6.560 Å, b = 12.465 Å, c = 5.001 Å
La ×4; neighbours 13 U at 3.37–4.70 Å, 6 La at 4.19–5.00 Å
U ×8; neighbours 12 U at 2.60–4.69 Å, 4 La at 3.49–3.60 Å
U ×4; neighbours 10 U at 2.60–4.66 Å, 5 La at 3.37–4.70 Å
Volume 102.2 Å³ per formula unit, formation energy 27 kcal/mol

### LaY3
Space group Pm-3m (No. 221), 4 atoms in the conventional cell
Cell: a = 5.131 Å
La ×1; neighbours 12 Y at 3.63 Å, 6 La at 5.13 Å
Y ×3; neighbours 8 Y at 3.63 Å, 4 La at 3.63 Å
Volume 135.1 Å³ per formula unit, formation energy 5 kcal/mol

### LaY3
Space group I4/mmm (No. 139), 8 atoms in the conventional cell
Cell: a = 5.149 Å, c = 10.190 Å
La ×2; neighbours 12 Y at 3.62–3.64 Å, 4 La at 5.15 Å
Y ×4; neighbours 4 La at 3.62 Å, 8 Y at 3.62–3.64 Å
Y ×2; neighbours 8 Y at 3.62 Å, 4 La at 3.64 Å
Volume 135.1 Å³ per formula unit, formation energy 5 kcal/mol

### LaY
Space group P6_3/mmc (No. 194), 4 atoms in the conventional cell
Cell: a = 3.681 Å, c = 11.940 Å
La ×2; neighbours 6 Y at 3.66 Å, 6 La at 3.68 Å
Y ×2; neighbours 6 La at 3.66 Å, 6 Y at 3.68 Å
Volume 70.0 Å³ per formula unit, formation energy 2 kcal/mol

### LaYZn2
Space group Fm-3m (No. 225), 16 atoms in the conventional cell
Cell: a = 7.323 Å
La ×4; neighbours 8 Zn at 3.17 Å, 6 Y at 3.66 Å
Y ×4; neighbours 8 Zn at 3.17 Å, 6 La at 3.66 Å
Zn ×8; neighbours 4 Y at 3.17 Å, 4 La at 3.17 Å
Volume 98.2 Å³ per formula unit, formation energy -29 kcal/mol

### La3Yb
Space group I4/mmm (No. 139), 8 atoms in the conventional cell
Cell: a = 5.276 Å, c = 10.602 Å
La ×4; neighbours 8 La at 3.73 Å, 4 Yb at 3.74 Å
La ×2; neighbours 4 Yb at 3.73 Å, 8 La at 3.74 Å
Yb ×2; neighbours 12 La at 3.73 Å
Volume 147.5 Å³ per formula unit, formation energy 3 kcal/mol